Relaxed crystal structure (calculated, machine-learned potential, ±3 kJ/mol per atom)

KLi4NbO5
Space group P-1 (No. 2), 22 atoms in the conventional cell
Cell: a = 5.769 Å, b = 5.856 Å, c = 8.137 Å, α = 88.02 °, β = 78.81 °, γ = 60.70 °
K ×2 at 0.6121 0.2401 0.5853
Li ×2 at 0.3406 0.0009 0.1206
Li ×2 at 0.5996 0.6068 0.9151
Li ×2 at 0.8859 0.6652 0.6118
Li ×2 at 0.0908 0.6019 0.8955
Nb ×2 at 0.1469 0.0546 0.8032
O ×2 at 0.7801 0.2320 0.9714
O ×2 at 0.5225 0.8139 0.7224
O ×2 at 0.2601 0.2436 0.9473
O ×2 at 0.9270 0.7104 0.3645
O ×2 at 0.0241 0.8369 0.7195
Volume 117.3 Å³ per formula unit, formation energy -2604 kJ/mol